## Crystal structures (computed, machine-learned potential, ±5 kJ/mol per atom)

Mg14VNi
Space group Amm2 (No. 38), 32 atoms in the conventional cell
Cell: a = 9.901 Å, b = 6.277 Å, c = 10.716 Å
Mg ×2 at 0.5000 0.5000 0.8359; neighbours 12 Mg at 3.09–3.21 Å
Mg ×2 at 0.5000 0.0000 0.8378; neighbours 12 Mg at 3.06–3.23 Å
Mg ×4 at 0.0000 0.2472 0.5933; neighbours 8 Mg at 2.96–3.17 Å, 2 Ni at 2.98–3.23 Å, 2 V at 3.01–3.20 Å
Mg ×4 at 0.5000 0.2523 0.5838; neighbours 12 Mg at 3.06–3.27 Å
Mg ×8 at 0.2275 0.2453 0.4116; neighbours 1 Ni at 2.87 Å, 1 V at 2.88 Å, 10 Mg at 2.98–3.27 Å
Mg ×4 at 0.2386 0.5000 0.6700; neighbours 1 Ni at 2.91 Å, 11 Mg at 2.96–3.20 Å
Mg ×4 at 0.2488 0.0000 0.6703; neighbours 11 Mg at 3.03–3.18 Å, 1 V at 3.03 Å
V ×2 at 0.0000 0.0000 0.8345; neighbours 10 Mg at 2.88–3.20 Å, 2 Ni at 3.14 Å
Ni ×2 at 0.0000 0.5000 0.8285; neighbours 10 Mg at 2.87–3.23 Å, 2 V at 3.14 Å
Volume 333.0 Å³ per formula unit, formation energy 151 kJ/mol

---

Mg14WNi
Space group Pm (No. 6), 16 atoms in the conventional cell
Cell: a = 5.930 Å, b = 9.455 Å, c = 6.201 Å, β = 105.61 °
Mg ×1 at 0.1402 0.5000 0.9596; neighbours 11 Mg at 3.03–3.25 Å
Mg ×1 at 0.1235 0.5000 0.4599; neighbours 11 Mg at 3.03–3.19 Å
Mg ×1 at 0.6454 0.0000 0.3955; neighbours 2 W at 2.83–3.12 Å, 10 Mg at 2.96–3.28 Å, 1 Ni at 3.05 Å
Mg ×1 at 0.5913 0.5000 0.3485; neighbours 11 Mg at 3.03–3.47 Å
Mg ×1 at 0.7424 0.0000 0.9134; neighbours 1 Ni at 2.78 Å, 10 Mg at 2.91–3.45 Å, 1 W at 2.96 Å
Mg ×1 at 0.6055 0.5000 0.8446; neighbours 11 Mg at 3.03–3.34 Å
Mg ×2 at 0.3117 0.1829 0.0744; neighbours 1 Ni at 2.72 Å, 1 W at 2.90 Å, 9 Mg at 2.96–3.46 Å
Mg ×2 at 0.3785 0.2190 0.5966; neighbours 1 W at 2.82 Å, 1 Ni at 2.82 Å, 10 Mg at 2.96–3.49 Å
Mg ×2 at 0.9049 0.2490 0.6612; neighbours 1 Ni at 2.67 Å, 11 Mg at 2.96–3.34 Å, 1 W at 3.47 Å
Mg ×2 at 0.8637 0.2612 0.1672; neighbours 11 Mg at 2.91–3.49 Å, 1 W at 2.93 Å
Ni ×1 at 0.1257 0.0000 0.7345; neighbours 1 W at 2.38 Å, 8 Mg at 2.67–3.05 Å
W ×1 at 0.1071 0.0000 0.3469; neighbours 1 Ni at 2.38 Å, 11 Mg at 2.82–3.47 Å
Volume 334.9 Å³ per formula unit, formation energy 216 kJ/mol

---

Mg6YNi
Space group Amm2 (No. 38), 16 atoms in the conventional cell
Cell: a = 4.882 Å, b = 5.883 Å, c = 12.283 Å
Y ×2 at 0.0000 0.0000 0.1919; neighbours 2 Ni at 3.05 Å, 14 Mg at 3.12–4.02 Å
Mg ×4 at 0.0000 0.2479 0.4398; neighbours 1 Ni at 2.72 Å, 8 Mg at 2.92–3.38 Å, 2 Y at 3.38–3.43 Å
Mg ×4 at 0.5000 0.7444 0.0801; neighbours 6 Mg at 2.88–3.17 Å, 2 Ni at 2.89 Å, 2 Y at 3.18 Å
Mg ×2 at 0.5000 0.0000 0.3503; neighbours 8 Mg at 3.03–3.17 Å, 2 Y at 3.12 Å
Mg ×2 at 0.5000 0.5000 0.2925; neighbours 8 Mg at 2.98–3.38 Å, 2 Ni at 3.18 Å, 4 Y at 4.02 Å
Ni ×2 at 0.0000 0.5000 0.1269; neighbours 8 Mg at 2.72–3.18 Å, 2 Y at 3.05 Å
Volume 176.4 Å³ per formula unit, formation energy 21 kJ/mol

---

Mg14YNi
Space group Amm2 (No. 38), 32 atoms in the conventional cell
Cell: a = 10.147 Å, b = 6.130 Å, c = 11.467 Å
Y ×2 at 0.5000 0.5000 0.6879; neighbours 2 Ni at 3.10 Å, 14 Mg at 3.13–3.96 Å
Mg ×2 at 0.0000 0.5000 0.6668; neighbours 12 Mg at 3.07–3.29 Å
Mg ×2 at 0.0000 0.0000 0.6722; neighbours 12 Mg at 3.07–3.38 Å
Mg ×4 at 0.5000 0.7646 0.4420; neighbours 1 Ni at 2.74 Å, 8 Mg at 2.89–3.26 Å, 2 Y at 3.25 Å
Mg ×4 at 0.0000 0.7448 0.4196; neighbours 10 Mg at 3.00–3.29 Å
Mg ×8 at 0.2527 0.7519 0.5796; neighbours 10 Mg at 2.97–3.49 Å, 1 Ni at 3.03 Å, 1 Y at 3.20 Å
Mg ×4 at 0.2388 0.0000 0.3337; neighbours 11 Mg at 3.05–3.30 Å, 1 Y at 3.13 Å
Mg ×4 at 0.2948 0.5000 0.3090; neighbours 1 Ni at 2.80 Å, 9 Mg at 3.05–3.49 Å, 2 Y at 3.96 Å
Ni ×2 at 0.5000 0.0000 0.6454; neighbours 8 Mg at 2.74–3.03 Å, 2 Y at 3.10 Å
Volume 356.6 Å³ per formula unit, formation energy 15 kJ/mol

---

MgYNi4
Space group F-43m (No. 216), 24 atoms in the conventional cell
Cell: a = 6.986 Å
Y ×4 at 0.7500 0.7500 0.7500; neighbours 12 Ni at 2.90 Å, 4 Mg at 3.02 Å
Mg ×4 at 0.5000 0.0000 0.5000; neighbours 12 Ni at 2.89 Å, 4 Y at 3.02 Å
Ni ×16 at 0.3738 0.8738 0.8738; neighbours 6 Ni at 2.45–2.49 Å, 3 Mg at 2.89 Å, 3 Y at 2.90 Å
Volume 85.2 Å³ per formula unit, formation energy -215 kJ/mol

---

MgY2Ni2
Space group P4/mbm (No. 127), 10 atoms in the conventional cell
Cell: a = 7.377 Å, c = 3.711 Å
Y ×4 at 0.6732 0.1732 0.5000; neighbours 6 Ni at 2.84–2.88 Å, 4 Mg at 3.30 Å, 7 Y at 3.61–3.86 Å
Mg ×2 at 0.0000 0.0000 0.0000; neighbours 4 Ni at 2.94 Å, 8 Y at 3.30 Å
Ni ×4 at 0.3796 0.1204 0.0000; neighbours 1 Ni at 2.51 Å, 6 Y at 2.84–2.88 Å, 2 Mg at 2.94 Å
Volume 101.0 Å³ per formula unit, formation energy -170 kJ/mol

---

Mg14YNi
Space group P-6m2 (No. 187), 16 atoms in the conventional cell
Cell: a = 6.376 Å, c = 10.087 Å
Y ×1 at 0.0000 0.0000 0.0000; neighbours 12 Mg at 3.19–3.23 Å
Mg ×3 at 0.0146 0.5073 0.0000; neighbours 10 Mg at 3.05–3.33 Å, 2 Y at 3.19 Å
Mg ×3 at 0.9907 0.4953 0.5000; neighbours 10 Mg at 3.01–3.28 Å, 2 Ni at 3.19 Å
Mg ×6 at 0.1600 0.8400 0.2686; neighbours 1 Ni at 2.93 Å, 10 Mg at 3.01–3.32 Å, 1 Y at 3.23 Å
Mg ×2 at 0.6667 0.3333 0.2373; neighbours 12 Mg at 3.07–3.20 Å
Ni ×1 at 0.0000 0.0000 0.5000; neighbours 12 Mg at 2.93–3.19 Å
Volume 355.2 Å³ per formula unit, formation energy 45 kJ/mol

---

Mg14NiZn
Space group Amm2 (No. 38), 32 atoms in the conventional cell
Cell: a = 9.874 Å, b = 6.316 Å, c = 10.706 Å
Mg ×2 at 0.5000 0.5000 0.8359; neighbours 12 Mg at 3.05–3.31 Å
Mg ×2 at 0.5000 0.0000 0.8352; neighbours 12 Mg at 3.07–3.27 Å
Mg ×4 at 0.0000 0.2481 0.6065; neighbours 1 Ni at 2.78 Å, 1 Zn at 2.90 Å, 8 Mg at 2.95–3.18 Å
Mg ×4 at 0.5000 0.2486 0.5805; neighbours 12 Mg at 3.05–3.32 Å
Mg ×8 at 0.2194 0.2568 0.4093; neighbours 1 Ni at 2.82 Å, 1 Zn at 2.83 Å, 10 Mg at 3.03–3.32 Å
Mg ×4 at 0.2510 0.5000 0.6653; neighbours 11 Mg at 3.01–3.16 Å, 1 Zn at 3.06 Å
Mg ×4 at 0.2451 0.0000 0.6669; neighbours 1 Ni at 2.93 Å, 11 Mg at 2.95–3.21 Å
Zn ×2 at 0.0000 0.5000 0.8332; neighbours 8 Mg at 2.83–3.06 Å
Ni ×2 at 0.0000 0.0000 0.8205; neighbours 8 Mg at 2.78–2.93 Å
Volume 333.8 Å³ per formula unit, formation energy 28 kJ/mol

* * *

## Crystal structures (±1.5 kcal/mol per atom)

Mg6NiZn
Space group Amm2 (No. 38), 16 atoms in the conventional cell
Cell: a = 4.743 Å, b = 6.142 Å, c = 10.364 Å
Mg ×4 at 0.5000 0.7511 0.0855; neighbours 8 Mg at 2.96–3.08 Å, 2 Ni at 2.97–3.05 Å, 2 Zn at 3.00–3.03 Å
Mg ×4 at 0.0000 0.7421 0.9101; neighbours 8 Mg at 2.87–3.17 Å, 2 Ni at 2.92 Å, 2 Zn at 2.96 Å
Mg ×2 at 0.0000 0.5000 0.1695; neighbours 2 Zn at 2.92 Å, 10 Mg at 2.95–3.07 Å
Mg ×2 at 0.0000 0.5000 0.6734; neighbours 10 Mg at 2.87–3.15 Å, 2 Ni at 2.88 Å
Zn ×2 at 0.5000 0.5000 0.3334; neighbours 10 Mg at 2.92–3.03 Å, 2 Ni at 3.07 Å
Ni ×2 at 0.5000 0.5000 0.8314; neighbours 10 Mg at 2.88–3.05 Å, 2 Zn at 3.07 Å
Volume 151.0 Å³ per formula unit, formation energy 6 kcal/mol

Mg14ZrNi
Space group P-6m2 (No. 187), 16 atoms in the conventional cell
Cell: a = 6.291 Å, c = 9.933 Å
Mg ×3 at 0.6782 0.8391 0.0000; neighbours 10 Mg at 3.03–3.25 Å, 2 Zr at 3.15 Å
Mg ×3 at 0.6606 0.8303 0.5000; neighbours 10 Mg at 3.03–3.20 Å, 2 Ni at 3.15 Å
Mg ×6 at 0.8249 0.1751 0.2611; neighbours 1 Ni at 2.93 Å, 10 Mg at 2.99–3.30 Å, 1 Zr at 3.11 Å
Mg ×2 at 0.3333 0.6667 0.2388; neighbours 12 Mg at 3.03–3.15 Å
Zr ×1 at 0.6667 0.3333 0.0000; neighbours 12 Mg at 3.11–3.15 Å
Ni ×1 at 0.6667 0.3333 0.5000; neighbours 12 Mg at 2.93–3.15 Å
Volume 340.5 Å³ per formula unit, formation energy 16 kcal/mol

Mg6ZrNi
Space group Amm2 (No. 38), 16 atoms in the conventional cell
Cell: a = 4.625 Å, b = 9.810 Å, c = 7.140 Å
Mg ×4 at 0.5000 0.7375 0.3696; neighbours 8 Mg at 2.92–3.29 Å, 2 Zr at 3.02–3.06 Å
Mg ×2 at 0.5000 0.0000 0.1597; neighbours 2 Ni at 2.84 Å, 10 Mg at 2.98–3.52 Å, 1 Zr at 3.08 Å
Mg ×4 at 0.0000 0.2315 0.6165; neighbours 2 Ni at 2.79–3.28 Å, 8 Mg at 2.92–3.52 Å, 2 Zr at 3.25 Å
Mg ×2 at 0.0000 0.5000 0.3867; neighbours 10 Mg at 2.98–3.29 Å, 2 Zr at 3.13 Å
Zr ×2 at 0.5000 0.0000 0.5918; neighbours 2 Ni at 2.73 Å, 11 Mg at 3.02–3.25 Å
Ni ×2 at 0.0000 0.0000 0.3898; neighbours 2 Zr at 2.73 Å, 6 Mg at 2.79–3.28 Å
Volume 162.0 Å³ per formula unit, formation energy 7 kcal/mol

MgNp3
Space group Pm-3m (No. 221), 4 atoms in the conventional cell
Cell: a = 4.612 Å
Mg ×1 at 0.0000 0.0000 0.0000; neighbours 12 Np at 3.26 Å
Np ×3 at 0.5000 0.5000 0.0000; neighbours 14 Np at 3.26–4.61 Å, 4 Mg at 3.26 Å
Volume 98.1 Å³ per formula unit, formation energy 32 kcal/mol

Mg3Np
Space group Fm-3m (No. 225), 16 atoms in the conventional cell
Cell: a = 7.286 Å
Mg ×4 at 0.0000 0.5000 0.0000; neighbours 8 Mg at 3.16 Å, 6 Np at 3.64 Å
Mg ×8 at 0.2500 0.7500 0.7500; neighbours 4 Mg at 3.16 Å, 4 Np at 3.16 Å
Np ×4 at 0.0000 0.5000 0.5000; neighbours 14 Mg at 3.16–3.64 Å
Volume 96.7 Å³ per formula unit, formation energy 14 kcal/mol

MgO2
Space group R-3m (No. 166), 9 atoms in the conventional cell
Cell: a = 3.148 Å, c = 10.343 Å
Mg ×3 at 0.0000 0.0000 0.0000; neighbours 6 O at 2.07 Å
O ×6 at 0.6667 0.3333 0.9043; neighbours 1 O at 1.47 Å, 3 Mg at 2.07 Å
Volume 29.6 Å³ per formula unit, formation energy −134 kcal/mol

MgO2
Space group P-1 (No. 2), 12 atoms in the conventional cell
Cell: a = 3.188 Å, b = 6.293 Å, c = 6.746 Å, α = 87.49 °, β = 77.10 °, γ = 88.37 °
Mg ×2 at 0.9351 0.8183 0.2482; neighbours 6 O at 1.92–2.21 Å
Mg ×2 at 0.6553 0.3678 0.1313; neighbours 5 O at 1.92–2.15 Å
O ×2 at 0.6590 0.1744 0.5405; neighbours 1 O at 1.31 Å, 2 Mg at 2.10–2.13 Å
O ×2 at 0.8711 0.4662 0.8240; neighbours 4 Mg at 1.92–2.10 Å
O ×2 at 0.3089 0.8790 0.6485; neighbours 1 O at 1.31 Å, 2 Mg at 2.12 Å
O ×2 at 0.4963 0.8874 0.0408; neighbours 1 O at 1.50 Å, 3 Mg at 2.05–2.21 Å
Volume 32.9 Å³ per formula unit, formation energy −123 kcal/mol

MgO
Space group P1 (No. 1), 80 atoms in the conventional cell
Cell: a = 8.749 Å, b = 10.136 Å, c = 10.393 Å, α = 93.45 °, β = 90.59 °, γ = 98.73 °
Mg: neighbours 4 to 6 O at 1.88–2.51 Å
O: neighbours 4 to 5 Mg at 1.88–2.51 Å
Volume 22.7 Å³ per formula unit, formation energy −128 kcal/mol